# Crystal structure (computed, machine-learned potential, ±0.7 kcal/mol per atom)

### Mn4Te3Se
Space group P-6m2 (No. 187), 8 atoms in the conventional cell
Cell: a = 4.061 Å, c = 13.257 Å
Mn ×2 at 0.6667 0.3333 0.1152
Mn ×2 at 0.6667 0.3333 0.6282
Te ×1 at 0.3333 0.6667 0.5000
Te ×2 at 0.0000 0.0000 0.2440
Se ×1 at 0.3333 0.6667 0.0000
Volume 189.3 Å³ per formula unit, formation energy -122 kcal/mol

# Crystal structures (±0.04 eV per atom)

### MnThSe3
Space group Cmcm (No. 63), 20 atoms in the conventional cell
Cell: a = 4.020 Å, b = 12.767 Å, c = 9.278 Å
Th ×4 at 0.5000 0.2506 0.7500; neighbours 8 Se at 2.92–3.16 Å
Mn ×4 at 0.5000 0.0000 0.0000; neighbours 6 Se at 2.55–2.78 Å
Se ×4 at 0.5000 0.0835 0.2500; neighbours 2 Mn at 2.55 Å, 2 Th at 2.92 Å
Se ×8 at 0.5000 0.3552 0.4413; neighbours 2 Mn at 2.78 Å, 3 Th at 3.00–3.16 Å
Volume 119.1 Å³ per formula unit, formation energy −8.05 eV per formula unit

### MnUSe3
Space group Cmcm (No. 63), 20 atoms in the conventional cell
Cell: a = 3.917 Å, b = 12.706 Å, c = 9.186 Å
U ×4 at 0.0000 0.2501 0.7500; neighbours 8 Se at 2.85–3.14 Å
Mn ×4 at 0.5000 0.5000 0.0000; neighbours 6 Se at 2.55–2.76 Å
Se ×4 at 0.0000 0.0873 0.2500; neighbours 2 Mn at 2.55 Å, 2 U at 2.85 Å
Se ×8 at 0.0000 0.3537 0.4402; neighbours 2 Mn at 2.76 Å, 3 U at 2.94–3.14 Å
Volume 114.3 Å³ per formula unit, formation energy −6.69 eV per formula unit